## Isostructural ZAl3B4O12, Z = Nd, Eu, Gd, Er and Tm, R32 (No. 155) (computed, from a machine-learned potential, ±0.03 eV/atom)

| compound | a (Å) | c (Å) | Z–O distance (Å) | energy of formation (eV/atom) |
| --- | --- | --- | --- | --- |
| NdAl3B4O12 | 9.303 | 7.270 | 2.36 | -3.207 |
| EuAl3B4O12 | 9.283 | 7.236 | 2.34 | -3.166 |
| GdAl3B4O12 | 9.278 | 7.225 | 2.33 | -3.213 |
| ErAl3B4O12 | 9.249 | 7.184 | 2.30 | -3.226 |
| TmAl3B4O12 | 9.244 | 7.177 | 2.29 | -3.223 |

## Al6B5O18 polymorphs (±19 kJ/mol)

A) P-1, 289.5 Å³ per formula unit, energy above the lowest 347.7 kJ/mol; a = 8.175 Å, b = 8.964 Å, c = 8.985 Å, α = 117.9 °, β = 92.2 °, γ = 93.4 °
   Al: 5 O at 1.74–2.15 Å
   B: 3 to 4 O at 1.35–1.54 Å
   O: 1 B at 1.35–1.54 Å, 0 to 2 Al at 1.74–2.15 Å, 0 to 1 O at 1.43 Å
B) P6_3/m, 257.6 Å³ per formula unit, energy above the lowest 0.0 kJ/mol; a = 8.519 Å, c = 8.197 Å
   Al: 6 O at 1.86–1.94 Å
   B: 3 O at 1.36–1.39 Å
   O: 0 to 1 B at 1.36–1.39 Å, 2 Al at 1.86–1.94 Å

## Relaxed crystal structures (±0.03 eV per atom)

### NaMg6Al3B3Si6O30
Space group P1 (No. 1), 49 atoms in the conventional cell
Cell: a = 7.906 Å, b = 9.526 Å, c = 10.151 Å, α = 112.39 °, β = 101.31 °, γ = 107.12 °
Na ×1 at 0.1321 0.0420 0.0765
Mg ×1 at 0.8113 0.3161 0.6768
Mg ×1 at 0.1704 0.3134 0.7558
Mg ×1 at 0.4767 0.4422 0.6548
Mg ×1 at 0.4347 0.5822 0.3260
Mg ×1 at 0.0614 0.6148 0.2646
Mg ×1 at 0.8195 0.7670 0.3778
Al ×1 at 0.6751 0.7750 0.8608
Al ×1 at 0.8216 0.1140 0.8202
Al ×1 at 0.9736 0.1644 0.3860
Si ×1 at 0.6335 0.3477 0.1708
Si ×1 at 0.4122 0.8022 0.1688
Si ×1 at 0.2252 0.8377 0.6190
Si ×1 at 0.2422 0.6718 0.8271
Si ×1 at 0.4753 0.2117 0.8278
Si ×1 at 0.5860 0.1829 0.3821
B ×1 at 0.9857 0.2905 0.1539
B ×1 at 0.7929 0.8331 0.1634
B ×1 at 0.5649 0.7840 0.6028
O ×1 at 0.1889 0.2946 0.5490
O ×1 at 0.7528 0.6131 0.7748
O ×1 at 0.9293 0.1591 0.7030
O ×1 at 0.8805 0.7058 0.1687
O ×1 at 0.6578 0.7956 0.4972
O ×1 at 0.1708 0.4315 0.2527
O ×1 at 0.4894 0.2303 0.9961
O ×1 at 0.4558 0.9866 0.2969
O ×1 at 0.1803 0.7686 0.7384
O ×1 at 0.8500 0.3765 0.1758
O ×1 at 0.6028 0.7715 0.1660
O ×1 at 0.3906 0.7985 0.5637
O ×1 at 0.4329 0.6510 0.8016
O ×1 at 0.6698 0.2154 0.8003
O ×1 at 0.8084 0.2237 0.4500
O ×1 at 0.0092 0.2092 0.2435
O ×1 at 0.8125 0.8751 0.0479
O ×1 at 0.6879 0.8985 0.7657
O ×1 at 0.9690 0.1977 0.0038
O ×1 at 0.9201 0.9551 0.3205
O ×1 at 0.5317 0.6098 0.5557
O ×1 at 0.5487 0.2400 0.2524
O ×1 at 0.2979 0.7908 0.0090
O ×1 at 0.2924 0.0382 0.7099
O ×1 at 0.6262 0.5240 0.2517
O ×1 at 0.2890 0.6713 0.2116
O ×1 at 0.0487 0.7503 0.4642
O ×1 at 0.0836 0.4906 0.7712
O ×1 at 0.4318 0.3574 0.8084
O ×1 at 0.5531 0.2774 0.5354
Volume 633.1 Å³ per formula unit, formation energy -134.43 eV per formula unit

### Mg14AlBO16
Space group P4mm (No. 99), 32 atoms in the conventional cell
Cell: a = 8.438 Å, c = 4.141 Å
Mg ×2 at 0.0000 0.5000 0.0059
Mg ×4 at 0.7529 0.5000 0.5059
Mg ×4 at 0.7536 0.0000 0.5073
Mg ×4 at 0.7558 0.7558 0.0057
Al ×1 at 0.5000 0.5000 0.0060
B ×1 at 0.0000 0.0000 0.9978
O ×4 at 0.5000 0.7277 0.0059
O ×4 at 0.0000 0.7268 0.0059
O ×4 at 0.7514 0.7514 0.5061
O ×1 at 0.5000 0.5000 0.5057
O ×2 at 0.0000 0.5000 0.5060
O ×1 at 0.0000 0.0000 0.3196
Volume 294.8 Å³ per formula unit, formation energy -93.29 eV per formula unit
Same arrangement of atoms: Mg14CrBO16, Mg14WBO16, Mg14HfBO16

## Mg6AlBO8 polymorphs (±2 kcal/mol)

1) Amm2, 147.1 Å³ per formula unit, relative energy 0.0 kcal/mol
   Mg: 6 O at 2.00–2.42 Å
   Al: 6 O at 1.78–2.16 Å
   B: 2 O at 1.41 Å
   O: 0 to 2 Al at 1.78–2.16 Å, 4 to 6 Mg at 2.00–2.42 Å, 0 to 1 B at 1.41 Å

2) Amm2, 147.3 Å³ per formula unit, relative energy 5.1 kcal/mol
   Mg: 6 O at 1.97–2.37 Å
   Al: 4 O at 1.82–1.97 Å
   B: 2 O at 1.42 Å
   O: 0 to 1 Al at 1.82–1.97 Å, 2 to 6 Mg at 1.97–2.37 Å, 0 to 1 B at 1.42 Å

## K2AlB5O14 polymorphs (±14 kJ/mol)

A) P2_1, 299.3 Å³ per formula unit, relative energy 96.0 kJ/mol
   K: 9 O at 2.66–3.48 Å
   Al: 4 O at 1.74 Å
   B: 3 to 4 O at 1.35–1.47 Å
   O: 0 to 2 B at 1.35–1.47 Å, 0 to 1 Al at 1.74 Å, 0 to 2 K at 2.66–3.48 Å, 0 to 1 O at 1.20 Å
B) C2, 293.6 Å³ per formula unit, relative energy 0.0 kJ/mol
   K: 8 O at 2.69–3.29 Å
   Al: 4 O at 1.74 Å
   B: 3 to 4 O at 1.35–1.48 Å
   O: 0 to 2 O at 1.27 Å, 0 to 2 K at 2.69–3.29 Å, 0 to 2 B at 1.35–1.48 Å, 0 to 1 Al at 1.74 Å

## Na2Al2B2O7 polymorphs (±8 kJ/mol)

a) P-31c, 152.2 Å³ per formula unit, relative energy 6.8 kJ/mol
   Na: 6 to 9 O at 2.38–2.87 Å
   Al: 4 O at 1.71–1.75 Å
   B: 3 O at 1.37 Å
   O: 0 to 1 B at 1.37 Å, 1 to 2 Al at 1.71–1.75 Å, 2 to 3 Na at 2.38–2.87 Å

b) P2_1/m, 152.0 Å³ per formula unit, relative energy 6.2 kJ/mol
   Na: 6 to 8 O at 2.35–2.99 Å
   Al: 4 O at 1.71–1.75 Å
   B: 3 O at 1.37 Å
   O: 1 to 2 Al at 1.71–1.75 Å, 2 Na at 2.35–2.99 Å, 0 to 1 B at 1.37 Å

c) Cc, 148.5 Å³ per formula unit, relative energy 0.0 kJ/mol
   Na: 6 to 7 O at 2.34–3.01 Å
   Al: 4 O at 1.72–1.76 Å
   B: 3 O at 1.37 Å
   O: 1 to 2 Al at 1.72–1.76 Å, 1 to 2 Na at 2.34–3.01 Å, 0 to 1 B at 1.37 Å

## Li3AlB2O6 polymorphs (±7 meV/atom)

a) P-1, 125.7 Å³ per formula unit, relative energy 68 meV/atom; a = 4.883 Å, b = 6.715 Å, c = 8.265 Å, α = 68.4 °, β = 88.2 °, γ = 85.6 °
   Li: 4 O at 1.85–2.15 Å
   Al: 4 O at 1.73–1.79 Å
   B: 3 O at 1.33–1.40 Å
   O: 1 B at 1.33–1.40 Å, 0 to 1 Al at 1.73–1.79 Å, 1 to 3 Li at 1.85–2.15 Å
b) P-1, 112.7 Å³ per formula unit, relative energy 0 meV/atom; a = 4.856 Å, b = 6.134 Å, c = 7.851 Å, α = 74.6 °, β = 89.2 °, γ = 89.5 °
   Li: 4 O at 1.86–2.22 Å
   Al: 4 O at 1.73–1.79 Å
   B: 3 O at 1.33–1.41 Å
   O: 1 B at 1.33–1.41 Å, 1 to 3 Li at 1.86–2.22 Å, 0 to 1 Al at 1.73–1.79 Å

## BaAlBO3F2 polymorphs (±1.2 kcal/mol)

1) P6_3/m, 95.1 Å³ per formula unit, energy above the lowest 0.2 kcal/mol; a = 4.860 Å, c = 9.300 Å
   Ba (0.000, 0.000, 0.500): 6 F at 2.85 Å, 6 O at 2.90 Å
   Al (0.667, 0.333, 0.750): 3 O at 1.79 Å, 2 F at 1.83 Å
   B (0.333, 0.667, 0.750): 3 O at 1.37 Å
   O (0.325, 0.944, 0.750): 1 B at 1.37 Å, 1 Al at 1.79 Å, 2 Ba at 2.90 Å
   F (0.667, 0.333, 0.947): 1 Al at 1.83 Å, 3 Ba at 2.85 Å
2) P-62c, 95.0 Å³ per formula unit, energy above the lowest 0.0 kcal/mol; a = 4.862 Å, c = 9.283 Å
   Ba (0.000, 0.000, 0.500): 6 F at 2.85 Å, 6 O at 2.90 Å
   Al (0.667, 0.333, 0.750): 3 O at 1.79 Å, 2 F at 1.83 Å
   B (0.333, 0.667, 0.750): 3 O at 1.37 Å
   O (0.381, 0.056, 0.250): 1 B at 1.37 Å, 1 Al at 1.79 Å, 2 Ba at 2.90 Å
   F (0.667, 0.333, 0.553): 1 Al at 1.83 Å, 3 Ba at 2.85 Å